Relaxed crystal structure (calculated, machine-learned potential, ±5 kJ/mol per atom)

### Tb4Ni13C4
Space group Cmmm (No. 65), 42 atoms in the conventional cell
Cell: a = 11.740 Å, b = 11.956 Å, c = 3.857 Å
Tb ×4; neighbours 14 Ni at 2.67–3.03 Å, 7 Tb at 3.86–4.67 Å
Tb ×4; neighbours 11 Ni at 2.64–3.20 Å, 4 C at 2.71 Å, 7 Tb at 3.56–4.67 Å
Ni ×4; neighbours 2 C at 1.93 Å, 8 Ni at 2.69 Å, 4 Tb at 3.03–3.20 Å
Ni ×2; neighbours 8 Ni at 2.41–2.50 Å, 4 Tb at 2.96 Å
Ni ×8; neighbours 2 C at 1.88–1.92 Å, 5 Ni at 2.53–2.71 Å, 4 Tb at 2.82–2.91 Å
Ni ×8; neighbours 1 C at 1.87 Å, 8 Ni at 2.42–2.71 Å, 4 Tb at 3.03 Å
Ni ×4; neighbours 7 Ni at 2.41–2.90 Å, 3 Tb at 2.64–2.67 Å
C ×4; neighbours 1 C at 1.36 Å, 2 Ni at 1.92 Å, 4 Tb at 2.71 Å
C ×4; neighbours 6 Ni at 1.87–1.93 Å
Volume 270.7 Å³ per formula unit, formation energy -681 kJ/mol